## Crystal structures (computed, ±0.05 eV per atom)

### NdAu
Space group Pnma (No. 62), 8 atoms in the conventional cell
Cell: a = 7.288 Å, b = 4.722 Å, c = 5.823 Å
Nd ×4 at 0.1831 0.2500 0.3535; neighbours 7 Au at 3.07–3.12 Å, 10 Nd at 3.84–4.72 Å
Au ×4 at 0.0404 0.2500 0.8499; neighbours 2 Au at 3.00 Å, 7 Nd at 3.07–3.12 Å
Volume 50.1 Å³ per formula unit, formation energy -1.58 eV per formula unit

---

### NdAu3
Space group P6_3/mmc (No. 194), 8 atoms in the conventional cell
Cell: a = 6.321 Å, c = 4.746 Å
Nd ×2 at 0.6667 0.3333 0.2500; neighbours 12 Au at 3.08–3.16 Å, 8 Nd at 4.35–4.75 Å
Au ×6 at 0.8462 0.1538 0.7500; neighbours 6 Au at 2.91 Å, 4 Nd at 3.08–3.16 Å
Volume 82.1 Å³ per formula unit, formation energy -2.40 eV per formula unit
Same arrangement of atoms: TmGa3, ErGa3

---

### Nd17Au36
Space group P4/nmm (No. 129), 106 atoms in the conventional cell, origin choice 2
Cell: a = 15.735 Å, c = 9.270 Å
Nd ×8 at 0.4974 0.2500 0.1173; neighbours 13 Au at 3.03–3.57 Å, 5 Nd at 3.99–4.58 Å
Nd ×8 at 0.9207 0.5793 0.3815; neighbours 12 Au at 3.06–3.72 Å, 5 Nd at 3.81–4.16 Å
Nd ×8 at 0.4086 0.7500 0.4148; neighbours 11 Au at 2.93–3.23 Å, 7 Nd at 3.81–4.99 Å
Nd ×2 at 0.2500 0.2500 0.7046; neighbours 12 Au at 3.10–3.35 Å, 6 Nd at 3.88–4.70 Å
Nd ×2 at 0.2500 0.2500 0.2117; neighbours 12 Au at 3.06–3.32 Å, 6 Nd at 3.99–4.70 Å
Nd ×2 at 0.2500 0.7500 0.0000; neighbours 12 Au at 3.01–3.19 Å, 8 Nd at 4.12–4.58 Å
Nd ×4 at 0.0000 0.5000 0.0000; neighbours 12 Au at 3.03–3.92 Å, 6 Nd at 3.95–4.08 Å
Au ×8 at 0.3536 0.1464 0.9670; neighbours 5 Au at 2.78–3.26 Å, 6 Nd at 3.12–3.56 Å
Au ×16 at 0.0478 0.6125 0.6321; neighbours 5 Au at 2.74–3.31 Å, 6 Nd at 3.03–3.92 Å
Au ×16 at 0.6536 0.0884 0.1275; neighbours 5 Au at 2.77–3.03 Å, 6 Nd at 3.03–3.72 Å
Au ×8 at 0.5572 0.7500 0.2248; neighbours 5 Au at 2.79–2.96 Å, 5 Nd at 2.93–3.29 Å
Au ×8 at 0.2500 0.3996 0.4645; neighbours 7 Au at 2.90–3.33 Å, 6 Nd at 3.06–3.57 Å
Au ×8 at 0.3385 0.7500 0.7117; neighbours 5 Au at 2.78–2.95 Å, 5 Nd at 2.97–3.09 Å
Au ×8 at 0.6136 0.8864 0.7442; neighbours 5 Au at 2.74–2.90 Å, 5 Nd at 3.05–3.47 Å
Volume 1147.5 Å³ per formula unit, formation energy -40.10 eV per formula unit

---

### NdAu6
Space group C2/c (No. 15), 28 atoms in the conventional cell
Cell: a = 7.727 Å, b = 7.683 Å, c = 9.039 Å, β = 100.57 °
Nd ×4 at 0.5000 0.8152 0.7500; neighbours 18 Au at 3.11–3.97 Å
Au ×8 at 0.0995 0.9441 0.6366; neighbours 9 Au at 2.72–3.24 Å, 3 Nd at 3.17–3.97 Å
Au ×8 at 0.6972 0.0826 0.5805; neighbours 10 Au at 2.74–3.37 Å, 3 Nd at 3.11–3.19 Å
Au ×8 at 0.6461 0.1895 0.8721; neighbours 9 Au at 2.72–3.25 Å, 3 Nd at 3.21–3.79 Å
Volume 131.9 Å³ per formula unit, formation energy -2.86 eV per formula unit

---

### Nd2Au
Space group Pnma (No. 62), 12 atoms in the conventional cell
Cell: a = 7.124 Å, b = 5.019 Å, c = 9.176 Å
Nd ×4 at 0.8431 0.2500 0.9160; neighbours 5 Au at 2.97–4.15 Å, 12 Nd at 3.48–5.02 Å
Nd ×4 at 0.4920 0.2500 0.1804; neighbours 5 Au at 3.03–3.70 Å, 12 Nd at 3.48–5.02 Å
Au ×4 at 0.2602 0.2500 0.9036; neighbours 10 Nd at 2.97–4.15 Å
Volume 82.0 Å³ per formula unit, formation energy -1.66 eV per formula unit

---

### Nd2AuP3
Space group Pnma (No. 62), 24 atoms in the conventional cell
Cell: a = 7.607 Å, b = 4.148 Å, c = 15.941 Å
Nd ×4 at 0.5984 0.2500 0.7970; neighbours 8 P at 2.85–3.72 Å, 4 Au at 3.22–3.71 Å, 8 Nd at 3.99–4.47 Å
Nd ×4 at 0.2328 0.2500 0.9761; neighbours 8 P at 2.84–3.58 Å, 3 Au at 3.26–3.45 Å, 10 Nd at 3.99–4.63 Å
P ×4 at 0.1166 0.7500 0.0873; neighbours 2 Au at 2.45 Å, 5 Nd at 2.84–3.72 Å
P ×4 at 0.0344 0.2500 0.4078; neighbours 1 P at 2.19 Å, 5 Nd at 2.91–2.95 Å
P ×4 at 0.2016 0.2500 0.2961; neighbours 1 P at 2.19 Å, 2 Au at 2.50–2.72 Å, 6 Nd at 2.97–3.58 Å
Au ×4 at 0.9887 0.7500 0.8485; neighbours 4 P at 2.45–2.72 Å, 7 Nd at 3.22–3.71 Å
Volume 125.7 Å³ per formula unit, formation energy -6.99 eV per formula unit

---

### NdAu2Pb
Space group Fm-3m (No. 225), 16 atoms in the conventional cell
Cell: a = 7.098 Å
Nd ×4 at 0.0000 0.0000 0.0000; neighbours 8 Au at 3.07 Å, 6 Pb at 3.55 Å, 12 Nd at 5.02 Å
Pb ×4 at 0.5000 0.5000 0.5000; neighbours 8 Au at 3.07 Å, 6 Nd at 3.55 Å
Au ×8 at 0.2500 0.2500 0.2500; neighbours 4 Pb at 3.07 Å, 4 Nd at 3.07 Å
Volume 89.4 Å³ per formula unit, formation energy -2.42 eV per formula unit
Same arrangement of atoms: LiPrZn2, CeAu2Cd, LuNi2Sn

---

### NdAuSb
Space group P6_3/mmc (No. 194), 12 atoms in the conventional cell
Cell: a = 4.560 Å, c = 16.419 Å
Nd ×2 at 0.0000 0.0000 0.0000; neighbours 6 Sb at 3.19 Å, 6 Au at 3.72 Å, 8 Nd at 4.10–4.56 Å
Nd ×2 at 0.0000 0.0000 0.7500; neighbours 6 Au at 3.02 Å, 6 Sb at 3.49 Å, 8 Nd at 4.10–4.56 Å
Sb ×4 at 0.6667 0.3333 0.8899; neighbours 3 Au at 2.76 Å, 6 Nd at 3.19–3.49 Å
Au ×4 at 0.3333 0.6667 0.8400; neighbours 3 Sb at 2.76 Å, 1 Au at 2.96 Å, 6 Nd at 3.02–3.72 Å
Volume 73.9 Å³ per formula unit, formation energy -3.09 eV per formula unit
Same arrangement of atoms: SmZnSn, DyZnSn, LuZnSn, TmZnSn